Crystal structures (computed, machine-learned potential, ±0.7 kcal/mol per atom)

NaGaGe2O6
Space group C2/c (No. 15), 40 atoms in the conventional cell
Cell: a = 9.862 Å, b = 8.779 Å, c = 5.448 Å, β = 107.49 °
Na ×4 at 0.0000 0.3025 0.2500
Ga ×4 at 0.0000 0.9072 0.2500
Ge ×8 at 0.7889 0.5958 0.2276
O ×8 at 0.8568 0.7754 0.3053
O ×8 at 0.6036 0.5809 0.1273
O ×8 at 0.8629 0.5112 0.0085
Volume 112.5 Å³ per formula unit, formation energy -490 kcal/mol

Na4Ga3Ge3O16
Space group Cc (No. 9), 104 atoms in the conventional cell
Cell: a = 12.990 Å, b = 12.951 Å, c = 9.234 Å, β = 90.07 °
Na ×4 at 0.5096 0.7499 0.7340
Na ×4 at 0.7447 0.0737 0.1779
Na ×4 at 0.0680 0.7511 0.8163
Na ×4 at 0.7405 0.4215 0.1720
Ga ×4 at 0.9930 0.5023 0.7500
Ga ×4 at 0.8679 0.1245 0.4982
Ga ×4 at 0.1209 0.8764 0.4995
Ge ×4 at 0.1201 0.6222 0.5004
Ge ×4 at 0.9945 0.9965 0.7495
Ge ×4 at 0.8680 0.3771 0.4974
O ×4 at 0.3345 0.7515 0.9195
O ×4 at 0.1577 0.7969 0.0238
O ×4 at 0.1824 0.7440 0.1431
O ×4 at 0.3599 0.7100 0.0312
O ×4 at 0.7403 0.0990 0.4241
O ×4 at 0.9585 0.8883 0.8484
O ×4 at 0.5300 0.8922 0.8623
O ×4 at 0.7479 0.3992 0.4213
O ×4 at 0.5282 0.6034 0.8534
O ×4 at 0.9591 0.6142 0.8592
O ×4 at 0.1061 0.7456 0.5722
O ×4 at 0.8890 0.9694 0.1431
O ×4 at 0.8837 0.5319 0.1349
O ×4 at 0.3846 0.7545 0.5718
O ×4 at 0.6043 0.5367 0.1525
O ×4 at 0.6068 0.9644 0.1432
Volume 388.4 Å³ per formula unit, formation energy -1104 kcal/mol

Na3Ga3Ge3O16
Space group P1 (No. 1), 50 atoms in the conventional cell
Cell: a = 9.180 Å, b = 9.203 Å, c = 9.250 Å, α = 89.52 °, β = 89.62 °, γ = 89.71 °
Na ×1 at 0.3171 0.7010 0.3017
Na ×1 at 0.6970 0.6945 0.6856
Na ×1 at 0.6959 0.3212 0.3063
Na ×1 at 0.2117 0.2015 0.1920
Na ×1 at 0.8217 0.2044 0.8037
Na ×1 at 0.2151 0.8092 0.7925
Ga ×1 at 0.2567 0.5036 0.9914
Ga ×1 at 0.0096 0.2569 0.4992
Ga ×1 at 0.5071 0.0109 0.7490
Ga ×1 at 0.0043 0.7527 0.4876
Ga ×1 at 0.5175 0.0022 0.2464
Ga ×1 at 0.7570 0.5107 0.9984
Ge ×1 at 0.2600 0.0071 0.4956
Ge ×1 at 0.5102 0.2563 0.9936
Ge ×1 at 0.0095 0.5055 0.7446
Ge ×1 at 0.5079 0.7563 0.0016
Ge ×1 at 0.0047 0.5057 0.2439
Ge ×1 at 0.7575 0.0062 0.4979
O ×1 at 0.3653 0.3539 0.9253
O ×1 at 0.0795 0.3617 0.6477
O ×1 at 0.3549 0.0733 0.6407
O ×1 at 0.3622 0.6528 0.0682
O ×1 at 0.0855 0.6399 0.3477
O ×1 at 0.3626 0.9350 0.3544
O ×1 at 0.6395 0.6491 0.9169
O ×1 at 0.9331 0.6452 0.6401
O ×1 at 0.6537 0.9311 0.6393
O ×1 at 0.6504 0.3573 0.0696
O ×1 at 0.9331 0.3645 0.3503
O ×1 at 0.6508 0.0873 0.3642
O ×1 at 0.1506 0.1414 0.4196
O ×1 at 0.1446 0.4293 0.1399
O ×1 at 0.4417 0.1496 0.1354
O ×1 at 0.8591 0.1467 0.5726
O ×1 at 0.8658 0.4367 0.8489
O ×1 at 0.5902 0.1541 0.8558
O ×1 at 0.8570 0.8656 0.4247
O ×1 at 0.8617 0.5784 0.1474
O ×1 at 0.5813 0.8464 0.1466
O ×1 at 0.1579 0.8580 0.5615
O ×1 at 0.1446 0.5847 0.8486
O ×1 at 0.4345 0.8682 0.8674
O ×1 at 0.9599 0.9444 0.8471
O ×1 at 0.0331 0.9740 0.1563
O ×1 at 0.8770 0.8588 0.9026
O ×1 at 0.9214 0.0439 0.1550
O ×1 at 0.4293 0.3626 0.4337
O ×1 at 0.5561 0.4160 0.6196
O ×1 at 0.4351 0.3764 0.5697
O ×1 at 0.3530 0.6929 0.5669
Volume 390.7 Å³ per formula unit, formation energy -979 kcal/mol

Na3GaGe3P6O24
Space group P1 (No. 1), 111 atoms in the conventional cell
Cell: a = 8.275 Å, b = 8.292 Å, c = 21.320 Å, α = 90.02 °, β = 90.10 °, γ = 119.87 °
Na: neighbours 6 to 8 O at 2.19–3.02 Å
Ga: neighbours 6 O at 1.86–2.04 Å
Ge: neighbours 6 O at 1.81–1.91 Å
P: neighbours 4 O at 1.49–1.56 Å
O: neighbours 1 P at 1.49–1.56 Å, 0 to 1 Ga at 1.86–2.04 Å, 0 to 2 Na at 2.19–3.02 Å, 0 to 1 Ge at 1.81–1.91 Å
Volume 422.8 Å³ per formula unit, formation energy -2038 kcal/mol

NaGa2Ge2P3S3O24
Space group P1 (No. 1), 105 atoms in the conventional cell
Cell: a = 8.094 Å, b = 8.098 Å, c = 21.677 Å, α = 89.86 °, β = 89.95 °, γ = 60.05 °
Na: neighbours 6 to 7 O at 2.30–3.01 Å
Ga: neighbours 6 O at 1.83–2.09 Å
Ge: neighbours 6 O at 1.77–2.02 Å
P: neighbours 4 O at 1.50–1.56 Å
S: neighbours 4 O at 1.44–1.50 Å
O: neighbours 0 to 1 P at 1.50–1.56 Å, 0 to 1 Ge at 1.77–2.02 Å, 0 to 1 S at 1.44–1.50 Å, 0 to 1 Ga at 1.83–2.09 Å, 0 to 1 Na at 2.30–3.01 Å
Volume 410.3 Å³ per formula unit, formation energy -1640 kcal/mol

Na3Ga2Ge2P5SO24
Space group P1 (No. 1), 111 atoms in the conventional cell
Cell: a = 8.337 Å, b = 8.343 Å, c = 21.342 Å, α = 90.04 °, β = 90.18 °, γ = 119.88 °
Na: neighbours 6 to 8 O at 2.18–2.97 Å
Ga: neighbours 6 O at 1.87–2.04 Å
Ge: neighbours 6 O at 1.79–2.05 Å
P: neighbours 4 O at 1.49–1.56 Å
S: neighbours 4 O at 1.44–1.48 Å
O: neighbours 0 to 1 S at 1.44–1.48 Å, 0 to 1 Ge at 1.79–2.05 Å, 0 to 1 P at 1.49–1.56 Å, 0 to 2 Na at 2.18–2.97 Å, 0 to 1 Ga at 1.87–2.04 Å
Volume 429.0 Å³ per formula unit, formation energy -1971 kcal/mol

Na3GaSiGeP2O12
Space group Cc (No. 9), 80 atoms in the conventional cell
Cell: a = 14.747 Å, b = 8.592 Å, c = 8.732 Å, β = 124.90 °
Na ×4 at 0.2615 0.7298 0.9898
Na ×4 at 0.0115 0.6156 0.7716
Na ×4 at 0.1669 0.9334 0.2057
Ga ×4 at 0.1019 0.7368 0.5589
Si ×4 at 0.6458 0.8932 0.7513
Ge ×4 at 0.8988 0.7559 0.9467
P ×4 at 0.9955 0.9645 0.7578
P ×4 at 0.8582 0.3938 0.7604
O ×4 at 0.1524 0.5776 0.7361
O ×4 at 0.8566 0.5748 0.7725
O ×4 at 0.9268 0.0608 0.5777
O ×4 at 0.5582 0.5653 0.9301
O ×4 at 0.7496 0.3351 0.7191
O ×4 at 0.7522 0.7983 0.7872
O ×4 at 0.8743 0.3671 0.6022
O ×4 at 0.1242 0.3749 0.9079
O ×4 at 0.9492 0.3249 0.9469
O ×4 at 0.5432 0.8034 0.5607
O ×4 at 0.0805 0.8638 0.7555
O ×4 at 0.9129 0.8573 0.7619
Volume 226.9 Å³ per formula unit, formation energy -1141 kcal/mol

Na3GaSiGeP2O12
Space group Cc (No. 9), 240 atoms in the conventional cell
Cell: a = 14.833 Å, b = 8.558 Å, c = 21.258 Å, β = 90.35 °
Na ×4 at 0.0033 0.0176 0.4990
Na ×4 at 0.3331 0.9998 0.8300
Na ×4 at 0.1589 0.4465 0.1641
Na ×4 at 0.4994 0.1381 0.2454
Na ×4 at 0.3151 0.6892 0.2408
Na ×4 at 0.3306 0.6403 0.5788
Na ×4 at 0.1550 0.2051 0.5993
Na ×4 at 0.3532 0.6728 0.9211
Na ×4 at 0.1669 0.1302 0.9111
Ga ×4 at 0.0010 0.0067 0.3545
Ga ×4 at 0.3273 0.9957 0.6850
Ga ×4 at 0.1706 0.5042 0.0201
Si ×4 at 0.1433 0.8591 0.2525
Si ×4 at 0.3374 0.2932 0.5833
Si ×4 at 0.3144 0.3469 0.9176
Ge ×4 at 0.0001 0.9928 0.6476
Ge ×4 at 0.3359 0.9935 0.9783
Ge ×4 at 0.1658 0.5125 0.3142
P ×4 at 0.3533 0.3581 0.2530
P ×4 at 0.0046 0.2883 0.2497
P ×4 at 0.1856 0.8633 0.5789
P ×4 at 0.4771 0.8618 0.5857
P ×4 at 0.0211 0.3647 0.9150
P ×4 at 0.1675 0.7820 0.9205
O ×4 at 0.4106 0.3752 0.3118
O ×4 at 0.4811 0.6793 0.3023
O ×4 at 0.1001 0.9177 0.3162
O ×4 at 0.0737 0.1183 0.6926
O ×4 at 0.0216 0.8041 0.6881
O ×4 at 0.3947 0.5538 0.6955
O ×4 at 0.2510 0.8660 0.6342
O ×4 at 0.3165 0.1823 0.6415
O ×4 at 0.4370 0.9217 0.6462
O ×4 at 0.4132 0.1100 0.0291
O ×4 at 0.3492 0.8077 0.0184
O ×4 at 0.2274 0.0565 0.0207
O ×4 at 0.0810 0.4252 0.9657
O ×4 at 0.1621 0.7105 0.9854
O ×4 at 0.2726 0.4294 0.9782
O ×4 at 0.2458 0.6354 0.3565
O ×4 at 0.1809 0.3417 0.3688
O ×4 at 0.0570 0.5829 0.3497
O ×4 at 0.4106 0.5707 0.4105
O ×4 at 0.0866 0.1124 0.4124
O ×4 at 0.0150 0.8137 0.4191
O ×4 at 0.0991 0.9585 0.5902
O ×4 at 0.4275 0.4033 0.5892
O ×4 at 0.4831 0.6803 0.5888
O ×4 at 0.2419 0.0684 0.7445
O ×4 at 0.4240 0.1014 0.7444
O ×4 at 0.3456 0.8162 0.7425
O ×4 at 0.4243 0.9302 0.9182
O ×4 at 0.2544 0.8846 0.9168
O ×4 at 0.3187 0.1572 0.9244
O ×4 at 0.0711 0.5712 0.0799
O ×4 at 0.2513 0.5878 0.0839
O ×4 at 0.1642 0.3069 0.0689
O ×4 at 0.2602 0.4354 0.2593
O ×4 at 0.0911 0.3853 0.2592
O ×4 at 0.1529 0.6648 0.2518
Volume 224.9 Å³ per formula unit, formation energy -1143 kcal/mol